Crystal structures (computed, ±0.05 eV per atom)

Li4Mg3Cl10
Space group Cm (No. 8), 136 atoms in the conventional cell
Cell: a = 12.580 Å, b = 7.326 Å, c = 29.993 Å, β = 98.30 °
Li ×2 at 0.8094 0.5000 0.9001
Li ×2 at 0.5331 0.5000 0.5725
Li ×2 at 0.9015 0.0000 0.7003
Li ×2 at 0.2641 0.5000 0.8241
Li ×2 at 0.6342 0.0000 0.3733
Li ×2 at 0.6994 0.0000 0.6010
Li ×2 at 0.9997 0.5000 0.5008
Li ×2 at 0.2346 0.0000 0.1744
Li ×2 at 0.8671 0.5000 0.6290
Li ×2 at 0.8002 0.5000 0.4009
Li ×2 at 0.6006 0.5000 0.3009
Li ×2 at 0.9672 0.0000 0.4287
Li ×2 at 0.9002 0.0000 0.2013
Li ×2 at 0.7078 0.0000 0.1004
Li ×2 at 0.5671 0.0000 0.2273
Li ×2 at 0.1635 0.0000 0.0226
Mg ×4 at 0.0475 0.2579 0.8998
Mg ×4 at 0.6491 0.2518 0.7001
Mg ×2 at 0.5988 0.5000 0.7959
Mg ×4 at 0.7500 0.7499 0.5005
Mg ×4 at 0.8508 0.2499 0.3007
Mg ×4 at 0.4486 0.2560 0.1004
Mg ×2 at 0.9992 0.5000 0.9961
Cl ×2 at 0.1453 0.5000 0.9488
Cl ×2 at 0.9560 0.5000 0.8536
Cl ×4 at 0.9085 0.2618 0.9491
Cl ×2 at 0.7431 0.5000 0.7482
Cl ×4 at 0.6924 0.2678 0.8511
Cl ×2 at 0.5534 0.5000 0.6523
Cl ×2 at 0.6457 0.5000 0.9444
Cl ×4 at 0.5082 0.2637 0.7484
Cl ×2 at 0.9574 0.0000 0.8508
Cl ×4 at 0.7921 0.7644 0.6525
Cl ×2 at 0.8436 0.0000 0.5476
Cl ×2 at 0.7464 0.0000 0.7461
Cl ×4 at 0.1066 0.2645 0.5475
Cl ×2 at 0.6542 0.0000 0.4531
Cl ×2 at 0.0557 0.5000 0.6526
Cl ×2 at 0.4446 0.0000 0.3478
Cl ×4 at 0.8923 0.2646 0.4524
Cl ×2 at 0.8453 0.5000 0.5473
Cl ×2 at 0.2547 0.0000 0.2537
Cl ×4 at 0.7075 0.2642 0.3477
Cl ×2 at 0.6562 0.5000 0.4524
Cl ×2 at 0.5468 0.5000 0.1481
Cl ×4 at 0.4929 0.2642 0.2524
Cl ×4 at 0.3069 0.2622 0.1481
Cl ×2 at 0.8570 0.0000 0.0547
Cl ×2 at 0.9463 0.0000 0.3473
Cl ×2 at 0.7565 0.0000 0.2525
Cl ×4 at 0.5927 0.7678 0.0510
Cl ×2 at 0.5448 0.0000 0.1455
Cl ×2 at 0.3576 0.0000 0.0506
Volume 341.9 Å³ per formula unit, formation energy -37.02 eV per formula unit

---

PdAl
Space group R-3 (No. 148), 78 atoms in the conventional cell
Cell: a = 15.572 Å, c = 5.241 Å
Al ×18 at 0.4024 0.5559 0.4984
Al ×18 at 0.3471 0.0960 0.4992
Al ×3 at 0.6667 0.3333 0.8333
Pd ×18 at 0.1105 0.1786 0.3339
Pd ×18 at 0.2367 0.9166 0.6651
Pd ×3 at 0.6667 0.3333 0.3333
Volume 28.2 Å³ per formula unit, formation energy -1.91 eV per formula unit

---

LiFe8O14F2
Space group P1 (No. 1), 25 atoms in the conventional cell
Cell: a = 4.636 Å, b = 4.659 Å, c = 11.490 Å, α = 90.14 °, β = 90.31 °, γ = 90.25 °
Li ×1 at 0.9946 0.4902 0.7013
Fe ×1 at 0.9796 0.0031 0.0112
Fe ×1 at 0.9928 0.9982 0.2532
Fe ×1 at 0.9626 0.9701 0.5008
Fe ×1 at 0.9818 0.9967 0.7526
Fe ×1 at 0.4848 0.5001 0.1252
Fe ×1 at 0.4942 0.5059 0.6278
Fe ×1 at 0.5105 0.4673 0.8821
Fe ×1 at 0.4992 0.5036 0.3667
O ×1 at 0.8022 0.1842 0.1271
O ×1 at 0.7951 0.1986 0.6286
O ×1 at 0.8080 0.1764 0.8883
O ×1 at 0.7976 0.1841 0.3667
O ×1 at 0.6766 0.6763 0.0031
O ×1 at 0.6810 0.6907 0.2395
O ×1 at 0.6712 0.6814 0.4971
O ×1 at 0.6904 0.6788 0.7641
O ×1 at 0.3053 0.3058 0.0032
O ×1 at 0.2988 0.3099 0.2418
O ×1 at 0.2995 0.2976 0.7622
O ×1 at 0.1721 0.8164 0.1264
O ×1 at 0.1768 0.8039 0.3666
O ×1 at 0.1763 0.7836 0.6295
F ×1 at 0.2863 0.2870 0.4976
F ×1 at 0.1848 0.7957 0.8874
Volume 248.2 Å³ per formula unit, formation energy -38.16 eV per formula unit

---

CdH6C4S4O2
Space group C2/c (No. 15), 68 atoms in the conventional cell
Cell: a = 18.910 Å, b = 3.936 Å, c = 12.404 Å, β = 108.28 °
Cd ×4 at 0.2500 0.2500 0.5000
H ×8 at 0.4611 0.4610 0.3347
H ×8 at 0.0098 0.3568 0.3695
H ×8 at 0.4144 0.8480 0.2801
C ×8 at 0.4564 0.7300 0.3513
C ×8 at 0.3731 0.6350 0.4566
S ×8 at 0.3544 0.7068 0.5825
S ×8 at 0.3162 0.4089 0.3486
O ×8 at 0.4358 0.7708 0.4531
Volume 219.1 Å³ per formula unit, formation energy -4.91 eV per formula unit